Crystal structures (calculated, ±0.05 eV/atom)

### LiPtGa
Space group P6_3/mmc (No. 194), 6 atoms in the conventional cell
Cell: a = 4.117 Å, c = 5.365 Å
Li ×2; neighbours 5 Ga at 2.38–2.68 Å, 6 Pt at 2.73 Å
Ga ×2; neighbours 5 Li at 2.38–2.68 Å, 6 Pt at 2.73 Å
Pt ×2; neighbours 2 Pt at 2.68 Å, 6 Li at 2.73 Å, 6 Ga at 2.73 Å
Volume 39.4 Å³ per formula unit, formation energy -0.624 eV/atom
Same arrangement of atoms: LiPtAl, NiCuIn, CrCoGe, CoNiSn

### Pb3Ga2Ge4O14
Space group P321 (No. 150), 23 atoms in the conventional cell
Cell: a = 8.389 Å, c = 4.903 Å
Ga ×2; neighbours 4 O at 1.78–1.85 Å
Ge ×3; neighbours 4 O at 1.75 Å
Ge ×1; neighbours 6 O at 1.89 Å
Pb ×3; neighbours 8 O at 2.57–2.85 Å
O ×2; neighbours 1 Ga at 1.78 Å, 3 Pb at 2.60 Å
O ×6; neighbours 1 Ge at 1.75 Å, 1 Ga at 1.85 Å, 2 Pb at 2.65–2.85 Å
O ×6; neighbours 2 Ge at 1.76–1.89 Å, 1 Pb at 2.57 Å
Volume 298.9 Å³ per formula unit, formation energy -1.829 eV/atom

### BaH16C4N2S4O10
Space group P2_1/c (No. 14), 148 atoms in the conventional cell
Cell: a = 8.024 Å, b = 7.997 Å, c = 23.146 Å, β = 101.14 °
Ba ×4; neighbours 9 O at 2.76–3.10 Å, 1 N at 2.94 Å
H ×4; neighbours 1 C at 1.09 Å
H ×4; neighbours 1 O at 0.97 Å
H ×4; neighbours 1 C at 1.09 Å
H ×4; neighbours 1 C at 1.09 Å
H ×4; neighbours 1 C at 1.08 Å
H ×4; neighbours 1 C at 1.09 Å
H ×4; neighbours 1 C at 1.09 Å
H ×4; neighbours 1 O at 0.97 Å
H ×4; neighbours 1 O at 0.96 Å
H ×4; neighbours 1 C at 1.09 Å
H ×4; neighbours 1 C at 1.09 Å
H ×4; neighbours 1 C at 1.09 Å
H ×4; neighbours 1 C at 1.09 Å
H ×4; neighbours 1 C at 1.09 Å
H ×4; neighbours 1 C at 1.09 Å
H ×4; neighbours 1 O at 0.97 Å
C ×4; neighbours 3 H at 1.09 Å, 1 S at 1.75 Å
C ×4; neighbours 3 H at 1.09 Å, 1 S at 1.75 Å
C ×4; neighbours 3 H at 1.09 Å, 1 S at 1.76 Å
C ×4; neighbours 3 H at 1.08 Å, 1 S at 1.75 Å
S ×4; neighbours 2 O at 1.44 Å, 1 N at 1.60 Å, 1 C at 1.75 Å
S ×4; neighbours 2 O at 1.45 Å, 1 N at 1.58 Å, 1 C at 1.75 Å
S ×4; neighbours 2 O at 1.44 Å, 1 N at 1.59 Å, 1 C at 1.75 Å
S ×4; neighbours 2 O at 1.45 Å, 1 N at 1.58 Å, 1 C at 1.76 Å
N ×4; neighbours 2 S at 1.58–1.60 Å, 1 Ba at 2.94 Å
N ×4; neighbours 2 S at 1.58 Å
O ×4; neighbours 2 H at 0.96 Å, 1 Ba at 2.76 Å
O ×4; neighbours 1 S at 1.45 Å, 1 Ba at 2.85 Å
O ×4; neighbours 1 S at 1.44 Å, 1 Ba at 2.79 Å
O ×4; neighbours 1 S at 1.45 Å
O ×4; neighbours 1 S at 1.45 Å
O ×4; neighbours 2 H at 0.97 Å, 2 Ba at 2.82–3.10 Å
O ×4; neighbours 1 S at 1.45 Å, 1 Ba at 2.77 Å
O ×4; neighbours 1 S at 1.45 Å, 1 Ba at 2.96 Å
O ×4; neighbours 1 S at 1.46 Å, 1 Ba at 2.89 Å
O ×4; neighbours 1 S at 1.44 Å, 1 Ba at 2.78 Å
Volume 364.3 Å³ per formula unit, formation energy -0.817 eV/atom

### BaMg15
Space group P-6m2 (No. 187), 16 atoms in the conventional cell
Cell: a = 6.629 Å, c = 10.527 Å
Ba ×1; neighbours 12 Mg at 3.32–3.40 Å
Mg ×1; neighbours 12 Mg at 3.16–3.31 Å
Mg ×3; neighbours 10 Mg at 3.14–3.49 Å, 2 Ba at 3.32 Å
Mg ×3; neighbours 12 Mg at 3.14–3.38 Å
Mg ×6; neighbours 11 Mg at 3.14–3.39 Å, 1 Ba at 3.40 Å
Mg ×2; neighbours 12 Mg at 3.22–3.33 Å
Volume 400.6 Å³ per formula unit, formation energy 0.067 eV/atom
Same arrangement of atoms: Mg15Mo, Mg15Ti, Mg15W, Mg15V